Crystal structures (calculated, ±0.05 eV/atom)

### LiCe2HO3
Space group Immm (No. 71), 14 atoms in the conventional cell
Cell: a = 3.497 Å, b = 3.696 Å, c = 12.711 Å
Li ×2 at 0.5000 0.5000 0.0000; neighbours 2 H at 1.75 Å, 4 O at 1.85–2.25 Å
Ce ×4 at 0.5000 0.5000 0.3635; neighbours 7 O at 2.37–2.60 Å, 2 H at 2.53 Å
H ×2 at 0.5000 0.0000 0.5000; neighbours 2 Li at 1.75 Å, 4 Ce at 2.53 Å
O ×2 at 0.5000 0.0000 0.0000; neighbours 2 Li at 1.85 Å, 4 Ce at 2.46 Å
O ×4 at 0.0000 0.0000 0.3229; neighbours 1 Li at 2.25 Å, 5 Ce at 2.37–2.60 Å
Volume 82.1 Å³ per formula unit, formation energy -2.833 eV/atom

### Mg2CeH7
Space group P4_12_12 (No. 92), 40 atoms in the conventional cell
Cell: a = 6.246 Å, c = 9.395 Å
Ce ×4 at 0.2703 0.7297 0.7500; neighbours 12 H at 2.32–2.49 Å
Mg ×8 at 0.0259 0.7377 0.3983; neighbours 7 H at 1.90–2.07 Å
H ×8 at 0.0347 0.9709 0.6232; neighbours 1 Mg at 1.90 Å, 2 Ce at 2.33–2.42 Å
H ×8 at 0.0716 0.5642 0.5723; neighbours 2 Mg at 1.98–2.07 Å, 2 Ce at 2.32–2.41 Å
H ×8 at 0.3042 0.8393 0.4964; neighbours 2 Mg at 2.00–2.07 Å, 2 Ce at 2.48 Å
H ×4 at 0.7560 0.2440 0.7500; neighbours 4 Mg at 1.95–2.00 Å
Volume 91.6 Å³ per formula unit, formation energy -0.396 eV/atom

### MgNi4CeH4
Space group Pmn2_1 (No. 31), 20 atoms in the conventional cell
Cell: a = 5.045 Å, b = 5.435 Å, c = 7.353 Å
Ce ×2 at 0.0000 0.7012 0.4896; neighbours 7 H at 2.35–2.52 Å
Mg ×2 at 0.0000 0.1869 0.7126; neighbours 3 H at 2.14–2.15 Å
Ni ×2 at 0.0000 0.0121 0.0896; neighbours 2 H at 1.63–1.65 Å
Ni ×2 at 0.0000 0.5533 0.1121; neighbours 3 H at 1.64–1.71 Å
Ni ×4 at 0.2555 0.2285 0.3661; neighbours 2 H at 1.63–1.69 Å
H ×2 at 0.0000 0.2823 0.9943; neighbours 2 Ni at 1.63–1.71 Å, 1 Mg at 2.14 Å, 2 Ce at 2.52 Å
H ×2 at 0.0000 0.0601 0.3106; neighbours 3 Ni at 1.63 Å, 1 Ce at 2.35 Å
H ×4 at 0.2543 0.4926 0.2446; neighbours 2 Ni at 1.64–1.69 Å, 1 Mg at 2.15 Å, 2 Ce at 2.48 Å
Volume 100.8 Å³ per formula unit, formation energy -0.306 eV/atom

### NaCeH2S2O9
Space group P3_2 (No. 145), 45 atoms in the conventional cell
Cell: a = 6.949 Å, c = 12.832 Å
Na ×3 at 0.9929 0.4635 0.8446; neighbours 8 O at 2.38–2.94 Å
Ce ×3 at 0.0149 0.4353 0.3424; neighbours 9 O at 2.43–2.57 Å
H ×3 at 0.0190 0.9234 0.9302; neighbours 1 O at 0.97 Å
H ×3 at 0.0928 0.0090 0.3379; neighbours 1 O at 0.97 Å
S ×3 at 0.0104 0.4558 0.0969; neighbours 4 O at 1.47 Å
S ×3 at 0.5742 0.5577 0.2552; neighbours 4 O at 1.46–1.49 Å
O ×3 at 0.1232 0.5943 0.6655; neighbours 1 S at 1.47 Å, 1 Ce at 2.46 Å, 1 Na at 2.47 Å
O ×3 at 0.1534 0.6357 0.1697; neighbours 1 S at 1.48 Å, 1 Na at 2.42 Å, 1 Ce at 2.54 Å
O ×3 at 0.2409 0.8820 0.8571; neighbours 1 S at 1.49 Å, 1 Na at 2.54 Å, 1 Ce at 2.57 Å
O ×3 at 0.2474 0.8541 0.3652; neighbours 1 S at 1.48 Å, 1 Ce at 2.54 Å, 1 Na at 2.77 Å
O ×3 at 0.0634 0.9760 0.6406; neighbours 2 H at 0.97 Å, 1 Ce at 2.49 Å
O ×3 at 0.4761 0.3649 0.6934; neighbours 1 S at 1.47 Å, 1 Ce at 2.48 Å, 1 Na at 2.54 Å
O ×3 at 0.4876 0.3703 0.1815; neighbours 1 S at 1.47 Å, 1 Na at 2.47 Å, 1 Ce at 2.55 Å
O ×3 at 0.4098 0.1429 0.4960; neighbours 1 S at 1.47 Å, 1 Na at 2.38 Å, 1 Ce at 2.57 Å
O ×3 at 0.4165 0.1846 0.9789; neighbours 1 S at 1.46 Å, 1 Ce at 2.43 Å, 1 Na at 2.94 Å
Volume 178.9 Å³ per formula unit, formation energy -2.116 eV/atom

### NiCeSnH
Space group Pnma (No. 62), 16 atoms in the conventional cell
Cell: a = 7.214 Å, b = 4.362 Å, c = 8.349 Å
Ce ×4 at 0.0121 0.2500 0.1907; neighbours 3 H at 2.29–2.42 Å, 5 Ni at 3.12–3.16 Å, 6 Sn at 3.21–3.36 Å
Ni ×4 at 0.7833 0.2500 0.6006; neighbours 1 H at 1.62 Å, 4 Sn at 2.64–2.88 Å, 5 Ce at 3.12–3.16 Å
Sn ×4 at 0.6617 0.2500 0.9290; neighbours 4 Ni at 2.64–2.88 Å, 6 Ce at 3.21–3.36 Å, 2 Sn at 3.41 Å
H ×4 at 0.4395 0.7500 0.4193; neighbours 1 Ni at 1.62 Å, 3 Ce at 2.29–2.42 Å
Volume 65.7 Å³ per formula unit, formation energy -0.703 eV/atom

### CeH2P2O8
Space group P2_12_12_1 (No. 19), 52 atoms in the conventional cell
Cell: a = 6.619 Å, b = 6.914 Å, c = 15.761 Å
Ce ×4 at 0.8570 0.5589 0.7585; neighbours 7 O at 2.11–2.53 Å
P ×4 at 0.8952 0.8340 0.5703; neighbours 1 H at 1.39 Å, 3 O at 1.47–1.58 Å
P ×4 at 0.3199 0.5693 0.7149; neighbours 1 H at 1.39 Å, 3 O at 1.51–1.55 Å
H ×4 at 0.7137 0.9339 0.5752; neighbours 1 P at 1.39 Å
H ×4 at 0.3583 0.6247 0.6315; neighbours 1 P at 1.39 Å
O ×4 at 0.8654 0.6548 0.6305; neighbours 1 P at 1.57 Å, 1 Ce at 2.12 Å
O ×4 at 0.0474 0.9686 0.6200; neighbours 1 P at 1.58 Å, 1 Ce at 2.11 Å
O ×4 at 0.9592 0.7876 0.4836; neighbours 1 P at 1.47 Å
O ×4 at 0.5170 0.5353 0.7608; neighbours 1 P at 1.51 Å, 1 Ce at 2.26 Å
O ×4 at 0.1877 0.7251 0.7584; neighbours 1 P at 1.55 Å, 2 Ce at 2.34–2.47 Å
O ×4 at 0.1796 0.3905 0.7146; neighbours 1 P at 1.55 Å, 2 Ce at 2.34–2.53 Å
O ×4 at 0.1263 0.8066 0.9913; neighbours 1 O at 1.21 Å
O ×4 at 0.5740 0.7083 0.9357; neighbours 1 O at 1.21 Å
Volume 180.3 Å³ per formula unit, formation energy -1.921 eV/atom

### RbCeH2S2O9
Space group P2_1/c (No. 14), 60 atoms in the conventional cell
Cell: a = 10.190 Å, b = 8.516 Å, c = 10.327 Å, β = 118.22 °
Rb ×4 at 0.7148 0.1840 0.6885; neighbours 10 O at 2.84–3.55 Å
Ce ×4 at 0.7660 0.8399 0.0364; neighbours 9 O at 2.42–2.65 Å
H ×4 at 0.7741 0.5160 0.9211; neighbours 1 O at 0.97 Å
H ×4 at 0.9006 0.4929 0.0814; neighbours 1 O at 0.97 Å
S ×4 at 0.9812 0.8107 0.8919; neighbours 4 O at 1.46–1.48 Å
S ×4 at 0.5496 0.8669 0.1774; neighbours 4 O at 1.46–1.48 Å
O ×4 at 0.8330 0.8863 0.8303; neighbours 1 S at 1.48 Å, 1 Ce at 2.55 Å, 1 Rb at 2.89 Å
O ×4 at 0.0201 0.7610 0.0420; neighbours 1 S at 1.47 Å, 1 Ce at 2.65 Å, 1 Rb at 2.86 Å
O ×4 at 0.0938 0.9170 0.8911; neighbours 1 S at 1.46 Å, 1 Ce at 2.42 Å, 1 Rb at 3.15 Å
O ×4 at 0.9705 0.6737 0.7993; neighbours 1 S at 1.48 Å, 1 Ce at 2.53 Å, 1 Rb at 3.15 Å
O ×4 at 0.6757 0.9758 0.2118; neighbours 1 S at 1.48 Å, 1 Ce at 2.65 Å, 1 Rb at 2.95 Å
O ×4 at 0.5529 0.7518 0.0718; neighbours 1 S at 1.48 Å, 1 Ce at 2.48 Å, 1 Rb at 2.84 Å
O ×4 at 0.4062 0.9495 0.1113; neighbours 1 S at 1.47 Å, 1 Ce at 2.47 Å, 2 Rb at 3.08–3.55 Å
O ×4 at 0.5688 0.7889 0.3116; neighbours 1 S at 1.46 Å, 1 Ce at 2.49 Å, 1 Rb at 2.90 Å
O ×4 at 0.8034 0.5409 0.0233; neighbours 2 H at 0.97 Å, 1 Ce at 2.59 Å, 1 Rb at 2.97 Å
Volume 197.4 Å³ per formula unit, formation energy -2.129 eV/atom

### Ce2H16S3O20
Space group P-1 (No. 2), 82 atoms in the conventional cell
Cell: a = 6.662 Å, b = 6.810 Å, c = 20.768 Å, α = 89.04 °, β = 84.72 °, γ = 70.79 °
Ce ×2 at 0.2584 0.1532 0.9040; neighbours 9 O at 2.03–2.70 Å
Ce ×2 at 0.3158 0.7678 0.5955; neighbours 9 O at 2.00–2.59 Å
H ×2 at 0.1351 0.5157 0.9960; neighbours 1 O at 1.01 Å
H ×2 at 0.9835 0.8676 0.5005; neighbours 1 O at 1.01 Å
H ×2 at 0.5939 0.2660 0.0405; neighbours 1 O at 0.98 Å
H ×2 at 0.2439 0.4063 0.4649; neighbours 1 O at 0.98 Å
H ×2 at 0.8329 0.0459 0.7174
H ×2 at 0.0624 0.6284 0.8065
H ×2 at 0.4505 0.3763 0.8155; neighbours 1 O at 0.98 Å
H ×2 at 0.0606 0.6159 0.6832; neighbours 1 O at 0.98 Å
H ×2 at 0.7191 0.5210 0.8387; neighbours 1 O at 0.97 Å
H ×2 at 0.8384 0.4703 0.6508; neighbours 1 O at 0.97 Å
H ×2 at 0.2392 0.7038 0.9170; neighbours 1 O at 0.97 Å
H ×2 at 0.7852 0.7623 0.5784; neighbours 1 O at 0.98 Å
H ×2 at 0.9761 0.7292 0.8141
H ×2 at 0.7489 0.1315 0.7029
H ×2 at 0.7676 0.4496 0.7663; neighbours 1 O at 0.98 Å
H ×2 at 0.0344 0.2973 0.6707; neighbours 1 O at 0.96 Å
S ×2 at 0.2557 0.9670 0.0708; neighbours 4 O at 1.46–1.49 Å
S ×2 at 0.5620 0.7174 0.4269; neighbours 4 O at 1.46–1.50 Å
S ×2 at 0.5067 0.8685 0.7600; neighbours 2 O at 1.44 Å
O ×2 at 0.1809 0.1029 0.0157; neighbours 1 S at 1.48 Å, 1 Ce at 2.37 Å
O ×2 at 0.4054 0.8062 0.4826; neighbours 1 S at 1.48 Å, 1 Ce at 2.40 Å
O ×2 at 0.3529 0.0690 0.1147; neighbours 1 S at 1.47 Å, 1 Ce at 2.53 Å
O ×2 at 0.4744 0.6136 0.3810; neighbours 1 S at 1.46 Å, 1 Ce at 2.58 Å
O ×2 at 0.4324 0.7774 0.0465; neighbours 1 S at 1.49 Å, 1 Ce at 2.56 Å
O ×2 at 0.7451 0.5474 0.4510; neighbours 1 S at 1.50 Å, 1 Ce at 2.53 Å
O ×2 at 0.0761 0.9167 0.1043; neighbours 1 S at 1.46 Å, 1 Ce at 2.45 Å
O ×2 at 0.6321 0.8820 0.3960; neighbours 1 S at 1.47 Å, 1 Ce at 2.53 Å
O ×2 at 0.2981 0.9297 0.7948; neighbours 1 S at 1.44 Å, 1 Ce at 2.70 Å
O ×2 at 0.5154 0.8026 0.6940; neighbours 1 S at 1.44 Å, 1 Ce at 2.59 Å
O ×2 at 0.6525 0.5071 0.8003; neighbours 2 H at 0.97 Å
O ×2 at 0.9312 0.4282 0.6856; neighbours 2 H at 0.96 Å
O ×2 at 0.1588 0.4949 0.9477; neighbours 1 H at 1.01 Å, 1 O at 1.46 Å, 1 Ce at 2.37 Å
O ×2 at 0.9863 0.8522 0.5489; neighbours 1 H at 1.01 Å, 1 O at 1.46 Å, 1 Ce at 2.37 Å
O ×2 at 0.3491 0.3026 0.8271; neighbours 1 H at 0.98 Å, 1 Ce at 2.03 Å
O ×2 at 0.1311 0.7191 0.6714; neighbours 1 H at 0.98 Å, 1 Ce at 2.00 Å
O ×2 at 0.3442 0.7741 0.9183; neighbours 2 H at 0.97 Å, 1 Ce at 2.47 Å
O ×2 at 0.7133 0.6586 0.5781; neighbours 2 H at 0.98 Å, 1 Ce at 2.50 Å
O ×2 at 0.9771 0.4365 0.9317; neighbours 1 O at 1.46 Å, 1 Ce at 2.24 Å
O ×2 at 0.0360 0.0342 0.5685; neighbours 1 O at 1.46 Å, 1 Ce at 2.24 Å
Volume 442.9 Å³ per formula unit, formation energy -1.339 eV/atom

* * *

Ce2H16S3O20
Space group Pc (No. 7), 82 atoms in the conventional cell
Cell: a = 6.812 Å, b = 17.179 Å, c = 9.401 Å, β = 133.41 °
Ce ×2 at 0.3391 0.3804 0.3278
Ce ×2 at 0.3877 0.1180 0.8753
H ×2 at 0.7836 0.3672 0.1874
H ×2 at 0.9496 0.3524 0.4068
H ×2 at 0.4670 0.2530 0.6118
H ×2 at 0.5055 0.2039 0.4943
H ×2 at 0.1223 0.5242 0.4078
H ×2 at 0.3276 0.5537 0.3963
H ×2 at 0.9410 0.3140 0.6541
H ×2 at 0.9534 0.4030 0.6348
H ×2 at 0.8410 0.1402 0.4722
H ×2 at 0.9994 0.1442 0.4082
H ×2 at 0.7394 0.2441 0.9148
H ×2 at 0.5150 0.2963 0.8635
H ×2 at 0.0073 0.0878 0.1926
H ×2 at 0.0103 0.1767 0.1736
H ×2 at 0.1781 0.9750 0.5766
H ×2 at 0.3858 0.9451 0.7921
S ×2 at 0.2710 0.2490 0.0491
S ×2 at 0.7151 0.0638 0.6832
S ×2 at 0.6670 0.5619 0.3470
O ×2 at 0.9665 0.3598 0.3128
O ×2 at 0.4423 0.2543 0.4969
O ×2 at 0.1795 0.5169 0.3381
O ×2 at 0.8641 0.3557 0.5578
O ×2 at 0.0215 0.1442 0.5224
O ×2 at 0.5468 0.2438 0.8424
O ×2 at 0.9214 0.1355 0.1831
O ×2 at 0.2398 0.9825 0.7047
O ×2 at 0.4254 0.3222 0.1279
O ×2 at 0.0893 0.2537 0.0841
O ×2 at 0.1183 0.2394 0.8393
O ×2 at 0.4506 0.1808 0.1483
O ×2 at 0.0135 0.0614 0.8316
O ×2 at 0.6196 0.1101 0.5137
O ×2 at 0.6239 0.0992 0.7711
O ×2 at 0.6086 0.0157 0.1193
O ×2 at 0.5810 0.4805 0.3170
O ×2 at 0.5600 0.5954 0.1622
O ×2 at 0.5657 0.6063 0.4199
O ×2 at 0.9650 0.4336 0.9920
Volume 399.7 Å³ per formula unit, formation energy -1.673 eV/atom

CeH3S3O12
Space group P6_3 (No. 173), 38 atoms in the conventional cell
Cell: a = 9.328 Å, c = 5.867 Å
Ce ×2 at 0.6667 0.3333 0.7417
H ×6 at 0.9195 0.7593 0.8660
S ×6 at 0.0958 0.7010 0.7447
O ×6 at 0.4321 0.1893 0.0322
O ×6 at 0.5422 0.7960 0.9404
O ×6 at 0.0090 0.8073 0.7538
O ×6 at 0.9706 0.5285 0.7431
Volume 221.1 Å³ per formula unit, formation energy -1.814 eV/atom

Ce2H16S3O20
Space group P1 (No. 1), 82 atoms in the conventional cell
Cell: a = 6.732 Å, b = 6.734 Å, c = 21.143 Å, α = 92.99 °, β = 99.12 °, γ = 108.98 °
Ce: neighbours 9 O at 2.00–2.69 Å
H: neighbours 0 to 1 O at 0.96–1.01 Å
S: neighbours 2 to 4 O at 1.44–1.49 Å
O: neighbours 0 to 1 S at 1.44–1.49 Å, 0 to 1 Ce at 2.00–2.69 Å, 0 to 2 H at 0.96–1.01 Å, 0 to 1 O at 1.46 Å
Volume 444.7 Å³ per formula unit, formation energy -1.339 eV/atom

CeHSe2O6
Space group Pca2_1 (No. 29), 80 atoms in the conventional cell
Cell: a = 8.361 Å, b = 7.054 Å, c = 18.862 Å
Ce ×4 at 0.6552 0.0801 0.4340
Ce ×4 at 0.5515 0.5823 0.3484
H ×4 at 0.9130 0.7793 0.6474
H ×4 at 0.3307 0.2894 0.1399
Se ×4 at 0.4039 0.0690 0.2935
Se ×4 at 0.8720 0.0587 0.5840
Se ×4 at 0.8063 0.5637 0.4880
Se ×4 at 0.3297 0.5766 0.1965
O ×4 at 0.7190 0.8643 0.3171
O ×4 at 0.9241 0.0959 0.3602
O ×4 at 0.5306 0.2343 0.3268
O ×4 at 0.6847 0.1307 0.5732
O ×4 at 0.9165 0.0285 0.4982
O ×4 at 0.8344 0.8211 0.6099
O ×4 at 0.6804 0.7317 0.4560
O ×4 at 0.7851 0.4034 0.4195
O ×4 at 0.9907 0.6339 0.4652
O ×4 at 0.5037 0.6837 0.2129
O ×4 at 0.2901 0.5147 0.2801
O ×4 at 0.4152 0.3667 0.1623
Volume 139.1 Å³ per formula unit, formation energy -1.795 eV/atom